## Relaxed crystal structures (calculated, machine-learned potential, ±0.05 eV per atom)

### K3Mo10O30
Space group C2/m (No. 12), 86 atoms in the conventional cell
Cell: a = 18.087 Å, b = 7.540 Å, c = 9.795 Å, β = 117.43 °
K ×2 at 0.0000 0.5000 0.0000; neighbours 10 O at 2.81–3.30 Å
K ×4 at 0.8120 0.0000 0.7811; neighbours 10 O at 2.68–3.41 Å
Mo ×4 at 0.7267 0.5000 0.6753; neighbours 6 O at 1.70–2.29 Å
Mo ×8 at 0.9194 0.2550 0.5417; neighbours 6 O at 1.69–2.30 Å
Mo ×8 at 0.6380 0.2501 0.8462; neighbours 6 O at 1.69–2.34 Å
O ×4 at 0.7500 0.2500 0.0000; neighbours 2 Mo at 1.89 Å, 2 K at 3.41 Å
O ×4 at 0.7508 0.5000 0.5258; neighbours 1 Mo at 1.71 Å, 1 K at 2.68 Å
O ×4 at 0.8202 0.5000 0.8365; neighbours 1 Mo at 1.70 Å, 1 K at 2.89 Å
O ×4 at 0.9194 0.5000 0.5125; neighbours 2 Mo at 1.87 Å
O ×4 at 0.9104 0.0000 0.5053; neighbours 3 Mo at 1.95–2.29 Å
O ×4 at 0.6561 0.5000 0.8121; neighbours 3 Mo at 1.97–2.24 Å
O ×4 at 0.6408 0.0000 0.8313; neighbours 2 Mo at 1.89 Å, 1 K at 3.35 Å
O ×8 at 0.8975 0.2524 0.6916; neighbours 1 Mo at 1.69 Å, 2 K at 2.83–3.30 Å
O ×8 at 0.6865 0.2558 0.6624; neighbours 3 Mo at 1.96–2.34 Å, 1 K at 2.79 Å
O ×8 at 0.5872 0.2809 0.9518; neighbours 1 Mo at 1.69 Å, 2 K at 2.81–2.92 Å
O ×8 at 0.5376 0.2537 0.6461; neighbours 3 Mo at 1.90–2.30 Å
Volume 592.8 Å³ per formula unit, formation energy -88.43 eV per formula unit

### KAuCl4
Space group P2_1/c (No. 14), 24 atoms in the conventional cell
Cell: a = 8.554 Å, b = 6.306 Å, c = 12.048 Å, β = 96.03 °
K ×4 at 0.7900 0.9513 0.8176; neighbours 9 Cl at 3.12–3.53 Å
Au ×2 at 0.5000 0.5000 0.0000; neighbours 4 Cl at 2.28 Å
Au ×2 at 0.0000 0.5000 0.0000; neighbours 4 Cl at 2.28 Å
Cl ×4 at 0.6724 0.7548 0.0707; neighbours 1 Au at 2.28 Å, 2 K at 3.30–3.53 Å
Cl ×4 at 0.5083 0.3416 0.1708; neighbours 1 Au at 2.28 Å, 2 K at 3.12–3.16 Å
Cl ×4 at 0.1303 0.7036 0.4523; neighbours 1 Au at 2.28 Å, 2 K at 3.21–3.33 Å
Cl ×4 at 0.9010 0.0455 0.3179; neighbours 1 Au at 2.29 Å, 3 K at 3.25–3.31 Å
Volume 161.6 Å³ per formula unit, formation energy -6.36 eV per formula unit

### P3N4SCl5O
Space group Pnma (No. 62), 56 atoms in the conventional cell
Cell: a = 16.796 Å, b = 8.813 Å, c = 7.732 Å
P ×8 at 0.1457 0.4064 0.7823; neighbours 2 N at 1.58 Å, 2 Cl at 1.99 Å
P ×4 at 0.0651 0.2500 0.0368; neighbours 3 N at 1.58–1.67 Å, 1 Cl at 1.99 Å
S ×4 at 0.0887 0.7500 0.1156; neighbours 1 O at 1.45 Å, 1 N at 1.51 Å
N ×4 at 0.3323 0.7500 0.1941; neighbours 2 P at 1.58 Å
N ×8 at 0.5973 0.4040 0.5426; neighbours 2 P at 1.58 Å
N ×4 at 0.5345 0.7500 0.5400; neighbours 1 S at 1.51 Å, 1 P at 1.67 Å
Cl ×8 at 0.5895 0.9646 0.8895; neighbours 1 P at 1.99 Å
Cl ×8 at 0.2455 0.5250 0.8203; neighbours 1 P at 2.00 Å
Cl ×4 at 0.0881 0.2500 0.2888; neighbours 1 P at 1.99 Å
O ×4 at 0.9472 0.2500 0.7138; neighbours 1 S at 1.45 Å
Volume 286.1 Å³ per formula unit, formation energy -7.80 eV per formula unit

### Li3CrBSiO7
Space group P2_1/m (No. 11), 26 atoms in the conventional cell
Cell: a = 5.009 Å, b = 6.167 Å, c = 8.178 Å, β = 95.43 °
Li ×2 at 0.7729 0.2500 0.8983; neighbours 4 O at 1.91–2.10 Å
Li ×4 at 0.2603 0.0117 0.7398; neighbours 5 O at 1.95–2.42 Å
Cr ×2 at 0.7978 0.7500 0.6869; neighbours 6 O at 1.85–1.99 Å
Si ×2 at 0.7248 0.2500 0.5726; neighbours 4 O at 1.60–1.63 Å
B ×2 at 0.7035 0.7500 0.9645; neighbours 3 O at 1.33–1.42 Å
O ×2 at 0.3787 0.2500 0.8854; neighbours 1 B at 1.33 Å, 3 Li at 1.95–1.97 Å
O ×2 at 0.9612 0.7500 0.9185; neighbours 1 B at 1.38 Å, 1 Li at 1.91 Å, 1 Cr at 1.99 Å
O ×2 at 0.5205 0.7500 0.8206; neighbours 1 B at 1.42 Å, 1 Cr at 1.85 Å, 2 Li at 2.14 Å
O ×4 at 0.8249 0.0513 0.6954; neighbours 1 Si at 1.63 Å, 1 Cr at 1.86 Å, 2 Li at 2.10–2.19 Å
O ×2 at 0.4020 0.2500 0.5301; neighbours 1 Si at 1.62 Å, 1 Cr at 1.95 Å, 2 Li at 2.42 Å
O ×2 at 0.1325 0.7500 0.5948; neighbours 1 Si at 1.60 Å, 1 Cr at 1.90 Å, 2 Li at 2.07 Å
Volume 125.8 Å³ per formula unit, formation energy -32.71 eV per formula unit

### DyRu2CP
Space group Cmcm (No. 63), 20 atoms in the conventional cell
Cell: a = 3.736 Å, b = 11.013 Å, c = 6.986 Å
Dy ×4 at 0.5000 0.4560 0.7500; neighbours 4 C at 2.60 Å, 3 P at 3.04–3.09 Å, 10 Ru at 3.13–3.48 Å, 4 Dy at 3.62–3.74 Å
P ×4 at 0.0000 0.2323 0.7500; neighbours 6 Ru at 2.40–2.43 Å, 3 Dy at 3.04–3.09 Å
Ru ×8 at 0.5000 0.1656 0.5536; neighbours 1 C at 1.86 Å, 3 P at 2.40–2.43 Å, 3 Ru at 2.74 Å, 5 Dy at 3.13–3.48 Å
C ×4 at 0.5000 0.0000 0.5000; neighbours 2 Ru at 1.86 Å, 4 Dy at 2.60 Å
Volume 71.9 Å³ per formula unit, formation energy -3.49 eV per formula unit

### Mg6MoSb
Space group Amm2 (No. 38), 16 atoms in the conventional cell
Cell: a = 5.000 Å, b = 6.185 Å, c = 10.422 Å
Mg ×4 at 0.5000 0.2451 0.0821; neighbours 2 Mo at 3.00–3.06 Å, 8 Mg at 3.01–3.15 Å, 2 Sb at 3.10 Å
Mg ×2 at 0.5000 0.5000 0.8356; neighbours 10 Mg at 3.01–3.09 Å, 2 Mo at 3.09 Å
Mg ×4 at 0.0000 0.2380 0.9139; neighbours 2 Sb at 2.92–3.14 Å, 8 Mg at 2.94–3.24 Å, 2 Mo at 3.02 Å
Mg ×2 at 0.0000 0.5000 0.6668; neighbours 10 Mg at 3.02–3.06 Å, 2 Sb at 3.09 Å
Sb ×2 at 0.0000 0.5000 0.1719; neighbours 10 Mg at 2.92–3.14 Å, 2 Mo at 3.02 Å
Mo ×2 at 0.5000 0.5000 0.3338; neighbours 10 Mg at 3.00–3.09 Å, 2 Sb at 3.02 Å
Volume 161.2 Å³ per formula unit, formation energy 0.72 eV per formula unit

### Na5WNO4
Space group Cmc2_1 (No. 36), 44 atoms in the conventional cell
Cell: a = 9.804 Å, b = 5.738 Å, c = 10.563 Å
Na ×8 at 0.3138 0.3513 0.2395; neighbours 4 O at 2.26–2.50 Å, 1 N at 2.38 Å
Na ×8 at 0.1927 0.5172 0.9907; neighbours 4 O at 2.27–2.48 Å, 1 N at 2.99 Å
Na ×4 at 0.5000 0.5802 0.9719; neighbours 4 O at 2.23–2.26 Å, 1 N at 2.75 Å
W ×4 at 0.5000 0.7909 0.2533; neighbours 1 N at 1.77 Å, 4 O at 1.94–1.95 Å
N ×4 at 0.5000 0.9043 0.7803; neighbours 1 W at 1.77 Å, 5 Na at 2.38–2.99 Å
O ×8 at 0.3631 0.6721 0.3685; neighbours 1 W at 1.94 Å, 5 Na at 2.26–2.43 Å
O ×8 at 0.3644 0.7202 0.1235; neighbours 1 W at 1.95 Å, 5 Na at 2.23–2.50 Å
Volume 148.6 Å³ per formula unit, formation energy -18.70 eV per formula unit

### Ag4CaMn4O16
Space group P1 (No. 1), 25 atoms in the conventional cell
Cell: a = 5.732 Å, b = 7.136 Å, c = 8.371 Å, α = 91.43 °, β = 90.51 °, γ = 94.05 °
Ca ×1 at 0.7839 0.8554 0.0164; neighbours 7 O at 2.29–2.49 Å
Mn ×1 at 0.2629 0.8764 0.2983; neighbours 4 O at 1.61–1.64 Å
Mn ×1 at 0.7836 0.3539 0.1937; neighbours 4 O at 1.64–1.68 Å
Mn ×1 at 0.2656 0.6709 0.7896; neighbours 4 O at 1.65–1.67 Å
Mn ×1 at 0.8019 0.1709 0.6726; neighbours 4 O at 1.61–1.64 Å
Ag ×1 at 0.3386 0.4932 0.1508; neighbours 6 O at 2.20–2.76 Å
Ag ×1 at 0.3007 0.3451 0.4927; neighbours 6 O at 2.25–2.46 Å
Ag ×1 at 0.7776 0.6676 0.5407; neighbours 6 O at 2.34–2.57 Å
Ag ×1 at 0.3133 0.1508 0.9344; neighbours 6 O at 2.35–2.40 Å
O ×1 at 0.1382 0.9642 0.1421; neighbours 1 Mn at 1.64 Å, 1 Ca at 2.35 Å, 1 Ag at 2.40 Å
O ×1 at 0.5138 0.7978 0.2436; neighbours 1 Mn at 1.64 Å, 1 Ag at 2.44 Å, 1 Ca at 2.49 Å
O ×1 at 0.7979 0.0048 0.5386; neighbours 1 Mn at 1.61 Å, 1 Ag at 2.40 Å
O ×1 at 0.8041 0.5298 0.0688; neighbours 1 Mn at 1.65 Å, 1 Ca at 2.39 Å, 1 Ag at 2.76 Å
O ×1 at 0.2702 0.4755 0.8914; neighbours 1 Mn at 1.65 Å, 2 Ag at 2.20–2.38 Å
O ×1 at 0.5356 0.2243 0.7073; neighbours 1 Mn at 1.63 Å, 2 Ag at 2.35–2.45 Å
O ×1 at 0.3053 0.0328 0.4387; neighbours 1 Mn at 1.61 Å, 1 Ag at 2.27 Å
O ×1 at 0.9496 0.3571 0.6098; neighbours 1 Mn at 1.63 Å, 2 Ag at 2.25–2.57 Å
O ×1 at 0.4320 0.8418 0.8840; neighbours 1 Mn at 1.67 Å, 1 Ca at 2.29 Å, 1 Ag at 2.38 Å
O ×1 at 0.9229 0.1030 0.8377; neighbours 1 Mn at 1.64 Å, 1 Ag at 2.37 Å, 1 Ca at 2.44 Å
O ×1 at 0.6484 0.1630 0.1067; neighbours 1 Mn at 1.67 Å, 1 Ag at 2.39 Å, 1 Ca at 2.48 Å
O ×1 at 0.9919 0.7324 0.7840; neighbours 1 Mn at 1.66 Å, 1 Ag at 2.39 Å, 1 Ca at 2.47 Å
O ×1 at 0.0433 0.3032 0.2566; neighbours 1 Mn at 1.64 Å, 2 Ag at 2.29–2.46 Å
O ×1 at 0.3827 0.6364 0.6127; neighbours 1 Mn at 1.65 Å, 2 Ag at 2.30–2.34 Å
O ×1 at 0.0897 0.7044 0.3598; neighbours 1 Mn at 1.62 Å, 2 Ag at 2.36–2.75 Å
O ×1 at 0.6298 0.4248 0.3509; neighbours 1 Mn at 1.68 Å, 3 Ag at 2.28–2.44 Å
Volume 341.4 Å³ per formula unit, formation energy -26.46 eV per formula unit


## Relaxed crystal structures (±1.2 kcal/mol per atom)

LuPdGa2
Space group Cmcm (No. 63), 16 atoms in the conventional cell
Cell: a = 4.304 Å, b = 9.903 Å, c = 6.536 Å
Lu ×4 at 0.5000 0.4157 0.2500; neighbours 5 Pd at 2.84–3.47 Å, 10 Ga at 2.95–3.28 Å, 4 Lu at 3.67–4.30 Å
Ga ×8 at 0.5000 0.1292 0.4483; neighbours 3 Pd at 2.58–2.61 Å, 2 Ga at 2.59–2.65 Å, 5 Lu at 2.95–3.28 Å
Pd ×4 at 0.0000 0.2025 0.2500; neighbours 6 Ga at 2.58–2.61 Å, 5 Lu at 2.84–3.47 Å
Volume 69.6 Å³ per formula unit, formation energy -80 kcal/mol

AlBi3F15
Space group P2_1 (No. 4), 38 atoms in the conventional cell
Cell: a = 4.908 Å, b = 9.390 Å, c = 11.481 Å, β = 91.55 °
Al ×2 at 0.6637 0.2555 0.2599; neighbours 6 F at 1.72–1.90 Å
Bi ×2 at 0.6556 0.5289 0.4919; neighbours 6 F at 1.93–2.07 Å
Bi ×2 at 0.1242 0.4330 0.8204; neighbours 7 F at 2.02–2.71 Å
Bi ×2 at 0.1611 0.5162 0.1267; neighbours 6 F at 2.00–2.22 Å
F ×2 at 0.8047 0.3840 0.3736; neighbours 1 Al at 1.89 Å, 1 Bi at 2.07 Å
F ×2 at 0.0405 0.1726 0.7779; neighbours 2 Bi at 2.10–2.52 Å
F ×2 at 0.5305 0.1271 0.1686; neighbours 1 Al at 1.72 Å, 1 Bi at 2.49 Å
F ×2 at 0.4729 0.6304 0.3638; neighbours 1 Bi at 1.95 Å
F ×2 at 0.4986 0.6684 0.6098; neighbours 1 Al at 1.90 Å, 1 Bi at 2.05 Å
F ×2 at 0.0221 0.5891 0.9602; neighbours 2 Bi at 2.13–2.24 Å
F ×2 at 0.8293 0.4153 0.6174; neighbours 2 Bi at 1.97–2.71 Å
F ×2 at 0.2492 0.3573 0.9994; neighbours 2 Bi at 2.14–2.24 Å
F ×2 at 0.3681 0.3691 0.2516; neighbours 1 Al at 1.80 Å, 1 Bi at 2.22 Å
F ×2 at 0.6643 0.9108 0.4837; neighbours 1 Bi at 1.95 Å
F ×2 at 0.1756 0.8630 0.8467; neighbours 1 Al at 1.79 Å, 1 Bi at 2.22 Å
F ×2 at 0.2652 0.8826 0.1429; neighbours 1 Bi at 2.02 Å
F ×2 at 0.0224 0.1448 0.5247; neighbours 1 Bi at 1.93 Å
F ×2 at 0.4776 0.1066 0.9003; neighbours 1 Bi at 2.00 Å
F ×2 at 0.9543 0.1452 0.2811; neighbours 1 Al at 1.77 Å, 1 Bi at 2.34 Å
Volume 264.5 Å³ per formula unit, formation energy -1002 kcal/mol

Co2N2S3O12
Space group P2_13 (No. 198), 76 atoms in the conventional cell
Cell: a = 9.649 Å
Co ×4 at 0.8366 0.8366 0.8366; neighbours 6 O at 1.97 Å
Co ×4 at 0.1031 0.1031 0.1031; neighbours 6 O at 1.96 Å
S ×12 at 0.5202 0.7102 0.8765; neighbours 4 O at 1.45–1.48 Å
N ×4 at 0.5381 0.5381 0.5381
N ×4 at 0.3167 0.3167 0.3167
O ×12 at 0.5041 0.5635 0.8345; neighbours 1 S at 1.48 Å, 1 Co at 1.96 Å
O ×12 at 0.7651 0.9932 0.9459; neighbours 1 S at 1.47 Å, 1 Co at 1.97 Å
O ×12 at 0.5390 0.2983 0.7302; neighbours 1 S at 1.45 Å, 1 Co at 1.97 Å
O ×12 at 0.6675 0.7400 0.8973; neighbours 1 S at 1.46 Å, 1 Co at 1.97 Å
Volume 224.6 Å³ per formula unit, formation energy -300 kcal/mol

ZnO2
Space group Pnma (No. 62), 12 atoms in the conventional cell
Cell: a = 9.804 Å, b = 3.145 Å, c = 3.857 Å
Zn ×4 at 0.1280 0.7500 0.8265; neighbours 6 O at 2.07–2.12 Å
O ×4 at 0.1693 0.2500 0.4938; neighbours 1 O at 1.47 Å, 3 Zn at 2.07–2.09 Å
O ×4 at 0.9155 0.7500 0.8214; neighbours 1 O at 1.47 Å, 3 Zn at 2.08–2.12 Å
Volume 29.7 Å³ per formula unit, formation energy -70 kcal/mol